Crystal structures (calculated, ±3 kJ/mol per atom)

AlPO4
Space group P31m (No. 157), 108 atoms in the conventional cell
Cell: a = 18.464 Å, c = 8.363 Å
Al ×6 at 0.3258 0.5038 0.2624; neighbours 4 O at 1.73–1.74 Å
Al ×3 at 0.5857 0.0000 0.7631; neighbours 4 O at 1.73 Å
Al ×3 at 0.4262 0.0000 0.2640; neighbours 4 O at 1.74 Å
Al ×6 at 0.1684 0.5077 0.7641; neighbours 4 O at 1.73–1.76 Å
P ×6 at 0.1696 0.5078 0.3892; neighbours 4 O at 1.51–1.53 Å
P ×6 at 0.3239 0.5027 0.8913; neighbours 4 O at 1.52 Å
P ×3 at 0.0000 0.4245 0.8849; neighbours 4 O at 1.53 Å
P ×3 at 0.4126 0.4126 0.3886; neighbours 4 O at 1.52 Å
O ×6 at 0.3995 0.8144 0.2943; neighbours 1 P at 1.53 Å, 1 Al at 1.74 Å
O ×6 at 0.4977 0.2969 0.0642; neighbours 1 P at 1.52 Å, 1 Al at 1.73 Å
O ×6 at 0.4802 0.6347 0.5632; neighbours 1 P at 1.52 Å, 1 Al at 1.73 Å
O ×6 at 0.0911 0.6601 0.8554; neighbours 1 P at 1.52 Å, 1 Al at 1.73 Å
O ×3 at 0.6095 0.0000 0.5634; neighbours 1 P at 1.52 Å, 1 Al at 1.73 Å
O ×6 at 0.1840 0.5971 0.8635; neighbours 1 P at 1.53 Å, 1 Al at 1.74 Å
O ×6 at 0.5047 0.7493 0.3785; neighbours 1 P at 1.51 Å, 1 Al at 1.73 Å
O ×6 at 0.9207 0.3424 0.8455; neighbours 1 P at 1.53 Å, 1 Al at 1.76 Å
O ×3 at 0.4922 0.0000 0.7803; neighbours 1 P at 1.53 Å, 1 Al at 1.73 Å
O ×6 at 0.0929 0.4308 0.3203; neighbours 1 P at 1.53 Å, 1 Al at 1.74 Å
O ×3 at 0.4458 0.0000 0.0611; neighbours 1 P at 1.53 Å, 1 Al at 1.74 Å
O ×3 at 0.4948 0.4948 0.3766; neighbours 1 P at 1.52 Å, 1 Al at 1.74 Å
O ×6 at 0.9220 0.5778 0.3072; neighbours 1 P at 1.52 Å, 1 Al at 1.74 Å
O ×6 at 0.7455 0.2406 0.7832; neighbours 1 P at 1.52 Å, 1 Al at 1.73 Å
Volume 137.2 Å³ per formula unit, formation energy -1723 kJ/mol

---

AlPO4
Space group P2_1/c (No. 14), 72 atoms in the conventional cell
Cell: a = 6.108 Å, b = 14.314 Å, c = 8.534 Å, β = 104.78 °
Al ×4 at 0.2043 0.0935 0.8803; neighbours 6 O at 1.83–2.01 Å
Al ×4 at 0.8450 0.1988 0.6495; neighbours 5 O at 1.75–1.93 Å
Al ×4 at 0.5445 0.6014 0.0607; neighbours 6 O at 1.79–2.11 Å
P ×4 at 0.6790 0.7480 0.3581; neighbours 4 O at 1.49–1.57 Å
P ×4 at 0.3321 0.5474 0.6743; neighbours 4 O at 1.49–1.57 Å
P ×4 at 0.0863 0.6024 0.1704; neighbours 4 O at 1.50–1.60 Å
O ×4 at 0.5731 0.6827 0.2252; neighbours 1 P at 1.49 Å, 1 Al at 1.80 Å
O ×4 at 0.8420 0.8192 0.3077; neighbours 1 P at 1.56 Å, 2 Al at 1.87–2.00 Å
O ×4 at 0.4811 0.8050 0.4003; neighbours 1 P at 1.57 Å, 2 Al at 1.88–1.93 Å
O ×4 at 0.8156 0.7033 0.5099; neighbours 1 P at 1.49 Å, 1 Al at 1.85 Å
O ×4 at 0.4530 0.5164 0.8518; neighbours 1 P at 1.57 Å, 2 Al at 1.84–2.11 Å
O ×4 at 0.2257 0.4667 0.5725; neighbours 1 P at 1.49 Å, 1 Al at 1.83 Å
O ×4 at 0.4920 0.6036 0.6040; neighbours 1 P at 1.50 Å, 1 Al at 1.83 Å
O ×4 at 0.1329 0.6120 0.6930; neighbours 1 P at 1.57 Å, 2 Al at 1.81–2.01 Å
O ×4 at 0.2178 0.6234 0.0345; neighbours 1 P at 1.60 Å, 2 Al at 1.86–1.98 Å
O ×4 at 0.1328 0.6844 0.2882; neighbours 1 P at 1.52 Å, 1 Al at 1.75 Å
O ×4 at 0.8422 0.5944 0.0792; neighbours 1 P at 1.50 Å, 1 Al at 1.79 Å
O ×4 at 0.1755 0.5137 0.2570; neighbours 1 P at 1.50 Å, 1 Al at 1.84 Å
Volume 60.1 Å³ per formula unit, formation energy -1726 kJ/mol

---

AlPO4
Space group P2/c (No. 13), 36 atoms in the conventional cell
Cell: a = 10.816 Å, b = 4.833 Å, c = 8.671 Å, β = 90.27 °
Al ×2 at 0.0000 0.5392 0.7500; neighbours 4 O at 1.73 Å
Al ×4 at 0.6657 0.2582 0.5165; neighbours 4 O at 1.73 Å
P ×2 at 0.5000 0.9602 0.7500; neighbours 4 O at 1.52 Å
P ×4 at 0.1667 0.2365 0.5165; neighbours 4 O at 1.52 Å
O ×4 at 0.2046 0.9350 0.5324; neighbours 1 P at 1.52 Å, 1 Al at 1.74 Å
O ×4 at 0.2812 0.4037 0.4719; neighbours 1 P at 1.53 Å, 1 Al at 1.73 Å
O ×4 at 0.6034 0.1440 0.6892; neighbours 1 P at 1.52 Å, 1 Al at 1.73 Å
O ×4 at 0.1159 0.3356 0.6702; neighbours 1 P at 1.52 Å, 1 Al at 1.74 Å
O ×4 at 0.5512 0.2252 0.3769; neighbours 1 P at 1.52 Å, 1 Al at 1.74 Å
O ×4 at 0.0678 0.2598 0.3921; neighbours 1 P at 1.52 Å, 1 Al at 1.73 Å
Volume 75.5 Å³ per formula unit, formation energy -1745 kJ/mol

Crystal structure

AlPO4
Space group Ama2 (No. 40), 144 atoms in the conventional cell
Cell: a = 8.342 Å, b = 13.536 Å, c = 23.385 Å
Al ×8 at 0.5623 0.8983 0.4365; neighbours 4 O at 1.68–1.81 Å
Al ×8 at 0.9376 0.7899 0.6650; neighbours 4 O at 1.65–1.93 Å
Al ×8 at 0.4313 0.8962 0.7723; neighbours 4 O at 1.68–1.92 Å
P ×8 at 0.5718 0.8987 0.2327; neighbours 4 O at 1.46–1.58 Å
P ×8 at 0.0757 0.7938 0.3327; neighbours 4 O at 1.45–1.65 Å
P ×8 at 0.0720 0.8980 0.5609; neighbours 4 O at 1.48–1.58 Å
O ×8 at 0.5580 0.8253 0.1875; neighbours 1 P at 1.46 Å, 1 Al at 1.93 Å
O ×4 at 0.7500 0.9290 0.2462; neighbours 2 P at 1.57 Å
O ×4 at 0.0000 0.0000 0.2117; neighbours 2 P at 1.58 Å
O ×8 at 0.4221 0.7018 0.3008; neighbours 1 P at 1.45 Å, 1 Al at 1.92 Å
O ×8 at 0.0033 0.8821 0.2914; neighbours 2 P at 1.52–1.65 Å
O ×4 at 0.2500 0.8382 0.3400; neighbours 2 P at 1.58 Å
O ×8 at 0.5086 0.8003 0.3881; neighbours 1 P at 1.48 Å, 1 Al at 1.80 Å
O ×4 at 0.7500 0.8843 0.4613; neighbours 2 Al at 1.68 Å
O ×4 at 0.0000 0.0000 0.4007; neighbours 2 Al at 1.69 Å
O ×8 at 0.0705 0.8894 0.4976; neighbours 1 P at 1.49 Å, 1 Al at 1.81 Å
O ×4 at 0.2500 0.9081 0.5821; neighbours 2 P at 1.57 Å
O ×8 at 0.9936 0.8149 0.5915; neighbours 1 P at 1.48 Å, 1 Al at 1.81 Å
O ×4 at 0.0000 0.0000 0.5810; neighbours 2 P at 1.58 Å
O ×4 at 0.7500 0.7424 0.6672; neighbours 2 Al at 1.69 Å
O ×8 at 0.0189 0.8813 0.7014; neighbours 2 Al at 1.65–1.72 Å
O ×4 at 0.2500 0.8420 0.7887; neighbours 2 Al at 1.72 Å
O ×4 at 0.0000 0.0000 0.8036; neighbours 2 Al at 1.68 Å
Volume 110.0 Å³ per formula unit, formation energy -1537 kJ/mol